Crystal structures (computed, machine-learned potential, ±0.7 kcal/mol per atom)

### MoW3Se6S2
Space group P3m1 (No. 156), 12 atoms in the conventional cell
Cell: a = 3.242 Å, c = 34.732 Å
Mo ×1 at 0.3333 0.6667 0.0962; neighbours 6 Se at 2.51 Å
W ×1 at 0.3333 0.6667 0.4706; neighbours 6 Se at 2.52 Å
W ×1 at 0.6667 0.3333 0.2834; neighbours 6 Se at 2.52 Å
W ×1 at 0.6667 0.3333 0.6527; neighbours 6 S at 2.42 Å
Se ×1 at 0.3333 0.6667 0.3319; neighbours 3 W at 2.52 Å
Se ×1 at 0.6667 0.3333 0.0480; neighbours 3 Mo at 2.51 Å
Se ×1 at 0.6667 0.3333 0.4222; neighbours 3 W at 2.52 Å
Se ×1 at 0.6667 0.3333 0.1445; neighbours 3 Mo at 2.51 Å
Se ×1 at 0.6667 0.3333 0.5191; neighbours 3 W at 2.52 Å
Se ×1 at 0.3333 0.6667 0.2349; neighbours 3 W at 2.52 Å
S ×1 at 0.3333 0.6667 0.6969; neighbours 3 W at 2.42 Å
S ×1 at 0.3333 0.6667 0.6083; neighbours 3 W at 2.42 Å
Volume 316.2 Å³ per formula unit, formation energy -195 kcal/mol

### Na2MoC3N3Se
Space group I4_1/amd (No. 141), 160 atoms in the conventional cell, origin choice 2
Cell: a = 15.319 Å, c = 11.046 Å
Na ×16 at 0.2500 0.3913 0.7500; neighbours 6 N at 2.36–2.96 Å
Na ×16 at 0.0000 0.6165 0.2330; neighbours 5 N at 2.39–2.74 Å, 1 Se at 2.95 Å
Mo ×16 at 0.5000 0.6561 0.7814; neighbours 3 C at 2.15 Å, 3 Se at 2.48–2.51 Å, 1 Mo at 2.88 Å
C ×32 at 0.2982 0.3387 0.0073; neighbours 1 N at 1.17 Å, 1 Mo at 2.16 Å
C ×16 at 0.5000 0.8569 0.5874; neighbours 1 N at 1.18 Å, 1 Mo at 2.15 Å
Se ×16 at 0.5000 0.6177 0.9997; neighbours 3 Mo at 2.48–2.51 Å, 1 Na at 2.95 Å
N ×32 at 0.3717 0.9852 0.2676; neighbours 1 C at 1.17 Å, 3 Na at 2.36–2.59 Å
N ×16 at 0.5000 0.8687 0.4823; neighbours 1 C at 1.18 Å, 5 Na at 2.39–2.96 Å
Volume 162.0 Å³ per formula unit, formation energy -85 kcal/mol

### AgBaSeF
Space group P4/nmm (No. 129), 8 atoms in the conventional cell, origin choice 2
Cell: a = 4.313 Å, c = 9.364 Å
Ba ×2 at 0.2500 0.2500 0.8394; neighbours 4 F at 2.63 Å, 4 Se at 3.39 Å
Ag ×2 at 0.7500 0.2500 0.5000; neighbours 4 Se at 2.75 Å
Se ×2 at 0.2500 0.2500 0.3181; neighbours 4 Ag at 2.75 Å, 4 Ba at 3.39 Å
F ×2 at 0.7500 0.2500 0.0000; neighbours 4 Ba at 2.63 Å
Volume 87.1 Å³ per formula unit, formation energy -211 kcal/mol
Same arrangement of atoms: CuLaSO, LiLaSO, CuPrSO, SrCuSF

### Li2VF4
Space group Imma (No. 74), 28 atoms in the conventional cell
Cell: a = 5.835 Å, b = 6.004 Å, c = 8.374 Å
Li ×4 at 0.5000 0.7500 0.6321; neighbours 4 F at 1.89 Å
Li ×4 at 0.2500 0.2500 0.7500; neighbours 6 F at 2.03–2.04 Å
V ×4 at 0.5000 0.5000 0.0000; neighbours 6 F at 2.04–2.07 Å
F ×8 at 0.7565 0.2500 0.5063; neighbours 2 Li at 1.89–2.04 Å, 2 V at 2.07 Å
F ×8 at 0.5000 0.5161 0.2439; neighbours 3 Li at 1.91–2.03 Å, 1 V at 2.04 Å
Volume 73.3 Å³ per formula unit, formation energy -494 kcal/mol


Crystal structures (±5 kJ/mol per atom)

CaMg14Cr
Space group Amm2 (No. 38), 32 atoms in the conventional cell
Cell: a = 10.316 Å, b = 6.402 Å, c = 11.241 Å
Ca ×2 at 0.5000 0.5000 0.6719; neighbours 2 Cr at 3.20 Å, 10 Mg at 3.23–3.24 Å
Mg ×2 at 0.0000 0.5000 0.6653; neighbours 12 Mg at 3.12–3.26 Å
Mg ×2 at 0.0000 0.0000 0.6677; neighbours 12 Mg at 3.15–3.26 Å
Mg ×4 at 0.5000 0.7568 0.4233; neighbours 2 Cr at 3.11–3.36 Å, 8 Mg at 3.11–3.29 Å, 2 Ca at 3.23 Å
Mg ×4 at 0.0000 0.7459 0.4163; neighbours 12 Mg at 3.10–3.29 Å
Mg ×8 at 0.2475 0.7556 0.5818; neighbours 10 Mg at 3.13–3.30 Å, 1 Cr at 3.17 Å, 1 Ca at 3.24 Å
Mg ×4 at 0.2403 0.0000 0.3345; neighbours 11 Mg at 3.10–3.28 Å, 1 Ca at 3.24 Å
Mg ×4 at 0.2634 0.5000 0.3277; neighbours 1 Cr at 3.06 Å, 11 Mg at 3.13–3.30 Å
Cr ×2 at 0.5000 0.0000 0.6631; neighbours 10 Mg at 3.06–3.36 Å, 2 Ca at 3.20 Å
Volume 371.2 Å³ per formula unit, formation energy 123 kJ/mol

---

Mg2RuN3
Space group Cmc2_1 (No. 36), 24 atoms in the conventional cell
Cell: a = 10.141 Å, b = 5.868 Å, c = 5.062 Å
Mg ×8 at 0.1641 0.6719 0.9767; neighbours 4 N at 2.07–2.12 Å
Ru ×4 at 0.0000 0.1820 0.9835; neighbours 4 N at 1.85–1.94 Å
N ×8 at 0.1565 0.6752 0.3948; neighbours 1 Ru at 1.85 Å, 3 Mg at 2.07–2.12 Å
N ×4 at 0.0000 0.1305 0.3616; neighbours 2 Ru at 1.93 Å, 2 Mg at 2.11 Å
Volume 75.3 Å³ per formula unit, formation energy -112 kJ/mol